Crystal structures (calculated, ±0.03 eV/atom)

CoSnN6Cl5
Space group Pc (No. 7), 52 atoms in the conventional cell
Cell: a = 9.255 Å, b = 14.304 Å, c = 12.149 Å, β = 128.60 °
Co ×2; neighbours 3 N at 1.58–1.70 Å
Co ×2; neighbours 3 N at 1.58–1.70 Å
Sn ×2; neighbours 1 N at 2.27 Å, 4 Cl at 2.31–2.34 Å
Sn ×2; neighbours 1 N at 2.27 Å, 4 Cl at 2.31–2.35 Å
N ×2; neighbours 1 Cl at 1.57 Å, 1 Co at 1.70 Å
N ×2; neighbours 1 Cl at 1.57 Å, 1 Co at 1.70 Å
N ×2; neighbours 1 N at 1.10 Å
N ×2; neighbours 1 N at 1.10 Å
N ×2; neighbours 1 Co at 1.65 Å, 1 Sn at 2.27 Å
N ×2; neighbours 1 Co at 1.65 Å, 1 Sn at 2.27 Å
N ×2; neighbours 1 N at 1.10 Å
N ×2; neighbours 1 N at 1.10 Å
N ×2; neighbours 1 Co at 1.58 Å
N ×2; neighbours 1 Co at 1.58 Å
N ×2; neighbours 1 N at 1.10 Å
N ×2; neighbours 1 N at 1.10 Å
Cl ×2; neighbours 1 Sn at 2.31 Å
Cl ×2; neighbours 1 Sn at 2.31 Å
Cl ×2; neighbours 1 Sn at 2.32 Å
Cl ×2; neighbours 1 Sn at 2.32 Å
Cl ×2; neighbours 1 Sn at 2.32 Å
Cl ×2; neighbours 1 Sn at 2.32 Å
Cl ×2; neighbours 1 Sn at 2.34 Å
Cl ×2; neighbours 1 Sn at 2.35 Å
Cl ×2; neighbours 1 N at 1.57 Å
Cl ×2; neighbours 1 N at 1.57 Å
Volume 314.3 Å³ per formula unit, formation energy 0.270 eV/atom

TlCoN6Cl6
Space group P1 (No. 1), 56 atoms in the conventional cell
Cell: a = 9.992 Å, b = 11.238 Å, c = 11.289 Å, α = 89.85 °, β = 80.34 °, γ = 89.88 °
Tl ×1; neighbours 4 Cl at 2.77–3.58 Å, 2 N at 2.78–3.02 Å
Tl ×1; neighbours 4 N at 2.76–3.04 Å, 4 Cl at 3.12–3.42 Å
Tl ×1; neighbours 2 N at 2.67–2.97 Å, 4 Cl at 2.88–3.58 Å
Tl ×1; neighbours 3 N at 2.62–3.03 Å, 2 Cl at 2.85–3.47 Å
Co ×1; neighbours 4 N at 1.73–1.76 Å, 3 Cl at 2.88–2.96 Å
Co ×1; neighbours 4 N at 1.73–1.77 Å, 4 Cl at 2.89–2.99 Å
Co ×1; neighbours 5 N at 1.70–2.20 Å, 2 Cl at 2.95–2.99 Å
Co ×1; neighbours 4 N at 1.73–1.76 Å, 3 Cl at 2.92–2.99 Å
N ×1; neighbours 1 N at 1.21 Å, 1 Cl at 1.77 Å
N ×1; neighbours 1 N at 1.31 Å, 1 Cl at 1.73 Å, 1 Co at 1.94 Å
N ×1; neighbours 1 Cl at 1.68 Å, 1 Co at 1.73 Å, 1 Tl at 2.89 Å
N ×1; neighbours 1 N at 1.20 Å, 1 Cl at 1.81 Å
N ×1; neighbours 1 Cl at 1.69 Å, 1 Co at 1.73 Å, 1 Tl at 2.78 Å
N ×1; neighbours 1 Cl at 1.65 Å, 1 Co at 1.77 Å, 1 Tl at 2.67 Å
N ×1; neighbours 1 Cl at 1.67 Å, 1 Co at 1.75 Å, 1 Tl at 3.03 Å
N ×1; neighbours 1 N at 1.31 Å, 1 Cl at 1.82 Å, 1 Co at 1.96 Å
N ×1; neighbours 1 N at 1.21 Å, 1 Cl at 1.77 Å
N ×1; neighbours 1 N at 1.20 Å, 1 Cl at 1.75 Å
N ×1; neighbours 1 N at 1.23 Å, 1 Cl at 1.74 Å
N ×1; neighbours 1 N at 1.10 Å
N ×1; neighbours 1 Cl at 1.64 Å, 1 Co at 1.73 Å, 1 Tl at 3.04 Å
N ×1; neighbours 1 N at 1.23 Å, 1 Cl at 1.73 Å, 1 Co at 2.20 Å
N ×1; neighbours 1 N at 1.10 Å
N ×1; neighbours 1 Cl at 1.67 Å, 1 Co at 1.76 Å
N ×1; neighbours 1 Cl at 1.67 Å, 1 Co at 1.76 Å
N ×1; neighbours 1 Cl at 1.69 Å, 1 Co at 1.77 Å, 2 Tl at 2.62–2.97 Å
N ×1; neighbours 1 Cl at 1.66 Å, 1 Co at 1.73 Å, 1 Tl at 2.97 Å
N ×1; neighbours 1 Cl at 1.67 Å, 1 Co at 1.74 Å, 1 Tl at 2.76 Å
N ×1; neighbours 1 Cl at 1.66 Å, 1 Co at 1.75 Å, 1 Tl at 2.78 Å
N ×1; neighbours 1 Cl at 1.70 Å, 1 Co at 1.73 Å
N ×1; neighbours 1 Cl at 1.65 Å, 1 Co at 1.70 Å
N ×1; neighbours 1 Cl at 1.68 Å, 1 Co at 1.73 Å, 1 Tl at 3.02 Å
Cl ×1; neighbours 1 N at 1.77 Å
Cl ×1; neighbours 1 N at 1.74 Å, 2 Tl at 3.32–3.50 Å
Cl ×1; neighbours 3 Tl at 2.85–3.12 Å
Cl ×1; neighbours 1 N at 1.75 Å, 1 Tl at 3.58 Å
Cl ×1; neighbours 1 N at 1.77 Å
Cl ×1; neighbours 1 N at 1.68 Å, 1 Co at 2.98 Å
Cl ×1; neighbours 1 N at 1.81 Å
Cl ×1; neighbours 1 N at 1.73 Å
Cl ×1; neighbours 1 N at 1.69 Å, 1 Co at 2.92 Å, 1 Tl at 3.51 Å
Cl ×1; neighbours 1 N at 1.67 Å, 1 Co at 2.96 Å, 1 Tl at 3.47 Å
Cl ×1; neighbours 1 N at 1.82 Å
Cl ×1; neighbours 1 N at 1.65 Å, 1 Co at 2.94 Å
Cl ×1; neighbours 1 N at 1.66 Å, 1 Co at 2.99 Å
Cl ×1; neighbours 1 N at 1.65 Å, 1 Co at 2.99 Å
Cl ×1; neighbours 1 N at 1.68 Å, 1 Co at 2.89 Å, 1 Tl at 3.58 Å
Cl ×1; neighbours 1 N at 1.70 Å, 1 Co at 2.88 Å, 1 Tl at 3.33 Å
Cl ×1; neighbours 1 N at 1.64 Å
Cl ×1; neighbours 2 Tl at 2.77–2.88 Å
Cl ×1; neighbours 1 N at 1.67 Å, 1 Co at 2.90 Å
Cl ×1; neighbours 1 N at 1.73 Å
Cl ×1; neighbours 1 N at 1.67 Å, 1 Co at 2.93 Å, 1 Tl at 3.35 Å
Cl ×1; neighbours 1 N at 1.66 Å
Cl ×1; neighbours 1 N at 1.67 Å, 1 Co at 2.95 Å, 1 Tl at 3.42 Å
Cl ×1; neighbours 1 N at 1.69 Å, 1 Co at 2.99 Å
Volume 312.4 Å³ per formula unit, formation energy 0.656 eV/atom

CoCl2O6
Space group Cm (No. 8), 18 atoms in the conventional cell
Cell: a = 7.343 Å, b = 7.253 Å, c = 6.399 Å, β = 99.20 °
Co ×2; neighbours 4 O at 1.71–1.84 Å, 2 Cl at 2.21–2.23 Å
Cl ×2; neighbours 1 Co at 2.23 Å
Cl ×2; neighbours 1 Co at 2.21 Å
O ×4; neighbours 1 Co at 1.71 Å
O ×4; neighbours 1 Co at 1.84 Å
O ×2; neighbours 1 O at 1.21 Å
O ×2; neighbours 1 O at 1.21 Å
Volume 168.2 Å³ per formula unit, formation energy 0.408 eV/atom


Crystal structure (±3 kJ/mol per atom)

### Co4Se3Cl2O9
Space group Pnma (No. 62), 72 atoms in the conventional cell
Cell: a = 7.952 Å, b = 14.294 Å, c = 9.663 Å
Co ×8 at 0.5300 0.1265 0.7637
Co ×8 at 0.2968 0.0221 0.9998
Se ×8 at 0.5274 0.9211 0.7122
Se ×4 at 0.2424 0.2500 0.9597
Cl ×8 at 0.7720 0.1314 0.9109
O ×8 at 0.3348 0.9083 0.6477
O ×8 at 0.3635 0.1571 0.9148
O ×4 at 0.0959 0.2500 0.8292
O ×8 at 0.4914 0.9802 0.8659
O ×8 at 0.6026 0.0206 0.6345
Volume 274.6 Å³ per formula unit, formation energy -1957 kJ/mol